Crystal structures (calculated, ±6 kJ/mol per atom)

### Hf2Te
Space group C2/m (No. 12), 24 atoms in the conventional cell
Cell: a = 15.133 Å, b = 3.716 Å, c = 10.031 Å, β = 90.65 °
Hf ×4 at 0.7484 0.0000 0.3820
Hf ×4 at 0.7193 0.5000 0.1273
Hf ×4 at 0.5898 0.0000 0.6573
Hf ×4 at 0.9132 0.0000 0.5795
Te ×4 at 0.5801 0.0000 0.1945
Te ×4 at 0.8660 0.0000 0.1294
Volume 70.5 Å³ per formula unit, formation energy −182 kJ/mol

### Hf2Te3
Space group R-3 (No. 148), 30 atoms in the conventional cell
Cell: a = 6.870 Å, c = 19.756 Å
Hf ×3 at 0.3333 0.6667 0.6667
Hf ×6 at 0.6667 0.3333 0.6727
Hf ×3 at 0.6667 0.3333 0.8333
Te ×18 at 0.6637 0.6817 0.9111
Volume 134.6 Å³ per formula unit, formation energy −455 kJ/mol
Same arrangement of atoms: Ti2Te3, Zr2Te3

### Hf3Te2
Space group I4/mmm (No. 139), 10 atoms in the conventional cell
Cell: a = 3.670 Å, c = 18.001 Å
Hf ×4 at 0.0000 0.0000 0.4035
Hf ×2 at 0.5000 0.5000 0.5000
Te ×4 at 0.5000 0.5000 0.3310
Volume 121.2 Å³ per formula unit, formation energy −357 kJ/mol

### ThHf3
Space group P6_3/mmc (No. 194), 8 atoms in the conventional cell
Cell: a = 6.629 Å, c = 5.250 Å
Hf ×6 at 0.3121 0.1560 0.7500
Th ×2 at 0.6667 0.3333 0.2500
Volume 99.9 Å³ per formula unit, formation energy 47 kJ/mol
Same arrangement of atoms: NdSc3, NpPt3, NdTm3, NbRh3

### HfTi3
Space group P6_3/mmc (No. 194), 8 atoms in the conventional cell
Cell: a = 6.033 Å, c = 4.754 Å
Hf ×2 at 0.6667 0.3333 0.2500
Ti ×6 at 0.3242 0.1621 0.7500
Volume 74.9 Å³ per formula unit, formation energy 9 kJ/mol
Same arrangement of atoms: CePu3, Mg3Tm, NdDy3

### Hf3TiV8
Space group R3m (No. 160), 36 atoms in the conventional cell
Cell: a = 5.145 Å, c = 25.389 Å
Hf ×3 at 0.0000 0.0000 0.3751
Hf ×3 at 0.3333 0.6667 0.6652
Hf ×3 at 0.0000 0.0000 0.5011
Ti ×3 at 0.3333 0.6667 0.5415
V ×9 at 0.8347 0.6693 0.6025
V ×9 at 0.4984 0.9968 0.4394
V ×3 at 0.6667 0.3333 0.5212
V ×3 at 0.3333 0.6667 0.3535
Volume 194.0 Å³ per formula unit, formation energy 58 kJ/mol
Same arrangement of atoms: Zr3TiZn8, Zr3MnCo8, Dy3TmMn8, Ce3UAl8